# Relaxed crystal structures (computed, machine-learned potential, ±0.03 eV/atom)

### MgPbFeO3
Space group Cm (No. 8), 12 atoms in the conventional cell
Cell: a = 11.456 Å, b = 3.976 Å, c = 3.715 Å, β = 108.88 °
Mg ×2 at 0.1833 0.0000 0.4708; neighbours 5 O at 2.01–2.23 Å
Fe ×2 at 0.0508 0.5000 0.8952; neighbours 4 O at 1.97–2.05 Å
Pb ×2 at 0.8689 0.0000 0.2678; neighbours 4 O at 2.28–2.72 Å
O ×2 at 0.8728 0.5000 0.6112; neighbours 1 Fe at 1.97 Å, 1 Mg at 2.06 Å, 2 Pb at 2.35 Å
O ×2 at 0.0876 0.0000 0.8456; neighbours 2 Mg at 2.03–2.23 Å, 2 Fe at 2.05 Å, 1 Pb at 2.72 Å
O ×2 at 0.1866 0.5000 0.3927; neighbours 1 Fe at 1.99 Å, 2 Mg at 2.01 Å, 1 Pb at 2.28 Å
Volume 80.1 Å³ per formula unit, formation energy -1.739 eV/atom

### Rb4MgFe4O8
Space group P1 (No. 1), 17 atoms in the conventional cell
Cell: a = 5.784 Å, b = 5.795 Å, c = 8.528 Å, α = 89.71 °, β = 88.98 °, γ = 75.46 °
Rb ×1 at 0.0103 0.9764 0.3320; neighbours 7 O at 2.80–3.74 Å
Rb ×1 at 0.5299 0.5813 0.9388; neighbours 8 O at 2.86–3.35 Å
Rb ×1 at 0.5011 0.0584 0.1408; neighbours 8 O at 2.74–3.70 Å
Rb ×1 at 0.1054 0.5505 0.6189; neighbours 8 O at 2.83–3.76 Å
Mg ×1 at 0.7244 0.2620 0.6332; neighbours 4 O at 1.90–2.10 Å
Fe ×1 at 0.9499 0.0119 0.8764; neighbours 4 O at 1.84–1.96 Å
Fe ×1 at 0.5383 0.5066 0.3697; neighbours 4 O at 1.90–2.10 Å
Fe ×1 at 0.4402 0.9506 0.6256; neighbours 4 O at 1.96–2.21 Å
Fe ×1 at 0.0195 0.5051 0.1157; neighbours 4 O at 1.84–1.90 Å
O ×1 at 0.0194 0.6972 0.9362; neighbours 2 Fe at 1.84–1.89 Å, 5 Rb at 2.84–3.74 Å
O ×1 at 0.7597 0.6239 0.2455; neighbours 2 Fe at 1.84–1.90 Å, 5 Rb at 2.74–3.76 Å
O ×1 at 0.6248 0.0982 0.8109; neighbours 2 Fe at 1.91–2.21 Å, 1 Mg at 1.94 Å, 3 Rb at 2.91–3.35 Å
O ×1 at 0.5478 0.1746 0.4671; neighbours 1 Mg at 1.90 Å, 2 Fe at 2.06–2.08 Å, 3 Rb at 2.86–3.17 Å
O ×1 at 0.5927 0.6097 0.5988; neighbours 2 Fe at 1.96–2.10 Å, 1 Mg at 1.99 Å, 3 Rb at 2.91–2.93 Å
O ×1 at 0.2844 0.5221 0.2274; neighbours 2 Fe at 1.84–1.91 Å, 5 Rb at 2.76–3.70 Å
O ×1 at 0.0796 0.0740 0.6708; neighbours 2 Fe at 1.96–2.06 Å, 1 Mg at 2.10 Å, 3 Rb at 2.83–3.03 Å
O ×1 at 0.0017 0.2025 0.0406; neighbours 2 Fe at 1.86–1.90 Å, 4 Rb at 2.80–3.31 Å
Volume 276.6 Å³ per formula unit, formation energy -1.687 eV/atom

### Rb8MgFe2O8
Space group P1 (No. 1), 19 atoms in the conventional cell
Cell: a = 6.388 Å, b = 6.472 Å, c = 10.095 Å, α = 84.22 °, β = 74.95 °, γ = 67.37 °
Rb ×1 at 0.8450 0.2796 0.9183; neighbours 6 O at 2.72–3.70 Å
Rb ×1 at 0.9377 0.1982 0.5318; neighbours 5 O at 2.65–2.89 Å
Rb ×1 at 0.0589 0.2120 0.1810; neighbours 5 O at 2.67–3.45 Å
Rb ×1 at 0.5546 0.2096 0.3849; neighbours 7 O at 2.61–3.63 Å
Rb ×1 at 0.3038 0.7899 0.6099; neighbours 5 O at 2.60–2.98 Å
Rb ×1 at 0.6619 0.8614 0.9528; neighbours 4 O at 2.71–2.97 Å
Rb ×1 at 0.1583 0.6611 0.3245; neighbours 5 O at 2.65–3.50 Å
Rb ×1 at 0.2624 0.6368 0.9877; neighbours 4 O at 2.73–3.03 Å
Mg ×1 at 0.7833 0.6468 0.6279; neighbours 4 O at 2.03–2.14 Å
Fe ×1 at 0.4018 0.2761 0.7382; neighbours 4 O at 1.84–2.03 Å
Fe ×1 at 0.6415 0.7450 0.2741; neighbours 4 O at 1.89–1.95 Å
O ×1 at 0.2875 0.2285 0.9203; neighbours 1 Fe at 1.84 Å, 5 Rb at 2.67–3.70 Å
O ×1 at 0.6280 0.9815 0.6658; neighbours 1 Fe at 1.97 Å, 1 Mg at 2.03 Å, 4 Rb at 2.84–3.12 Å
O ×1 at 0.5793 0.4669 0.7327; neighbours 1 Fe at 1.96 Å, 1 Mg at 2.09 Å, 4 Rb at 2.60–2.84 Å
O ×1 at 0.7548 0.6080 0.4362; neighbours 1 Fe at 1.95 Å, 1 Mg at 2.04 Å, 6 Rb at 2.65–3.63 Å
O ×1 at 0.1223 0.4487 0.6589; neighbours 1 Fe at 2.03 Å, 1 Mg at 2.14 Å, 5 Rb at 2.81–3.50 Å
O ×1 at 0.6138 0.5468 0.1598; neighbours 1 Fe at 1.89 Å, 6 Rb at 2.80–3.04 Å
O ×1 at 0.3400 0.9593 0.3429; neighbours 1 Fe at 1.89 Å, 5 Rb at 2.61–2.79 Å
O ×1 at 0.8465 0.8840 0.1710; neighbours 1 Fe at 1.90 Å, 6 Rb at 2.72–3.43 Å
Volume 372.0 Å³ per formula unit, formation energy -1.584 eV/atom

### Rb2MgFe2O4
Space group P1 (No. 1), 9 atoms in the conventional cell
Cell: a = 5.655 Å, b = 5.663 Å, c = 6.028 Å, α = 71.60 °, β = 70.49 °, γ = 64.59 °
Rb ×1 at 0.5083 0.5538 0.4068; neighbours 7 O at 2.83–3.76 Å
Rb ×1 at 0.2931 0.3326 0.0393; neighbours 6 O at 2.76–3.47 Å
Mg ×1 at 0.0789 0.0625 0.7216; neighbours 4 O at 1.91–2.05 Å
Fe ×1 at 0.8878 0.9445 0.2317; neighbours 2 O at 1.81 Å
Fe ×1 at 0.7806 0.7617 0.7297; neighbours 4 O at 1.82–2.03 Å
O ×1 at 0.4293 0.8156 0.7699; neighbours 1 Fe at 1.82 Å, 1 Mg at 1.93 Å, 4 Rb at 2.83–3.76 Å
O ×1 at 0.9527 0.0108 0.4757; neighbours 2 Fe at 1.81–2.03 Å, 1 Mg at 1.99 Å, 3 Rb at 3.03–3.25 Å
O ×1 at 0.0220 0.4259 0.6975; neighbours 1 Fe at 1.83 Å, 1 Mg at 1.91 Å, 3 Rb at 2.76–3.58 Å
O ×1 at 0.8286 0.8843 0.9797; neighbours 2 Fe at 1.82–1.98 Å, 1 Mg at 2.05 Å, 3 Rb at 3.00–3.19 Å
Volume 161.0 Å³ per formula unit, formation energy -1.698 eV/atom

### Rb8MgFe2O8
Space group P1 (No. 1), 19 atoms in the conventional cell
Cell: a = 6.851 Å, b = 6.976 Å, c = 9.775 Å, α = 74.00 °, β = 75.72 °, γ = 62.92 °
Rb ×1 at 0.7383 0.3080 0.0486; neighbours 5 O at 2.74–3.15 Å
Rb ×1 at 0.8820 0.9423 0.4128; neighbours 6 O at 2.72–3.57 Å
Rb ×1 at 0.7041 0.9128 0.8160; neighbours 5 O at 2.79–3.37 Å
Rb ×1 at 0.8115 0.3966 0.6911; neighbours 5 O at 2.67–3.10 Å
Rb ×1 at 0.1586 0.4242 0.3996; neighbours 5 O at 2.76–3.06 Å
Rb ×1 at 0.2848 0.1673 0.0941; neighbours 5 O at 2.78–3.33 Å
Rb ×1 at 0.3159 0.8758 0.6334; neighbours 5 O at 2.71–3.37 Å
Rb ×1 at 0.1931 0.7619 0.0131; neighbours 4 O at 2.71–2.83 Å
Mg ×1 at 0.5839 0.4549 0.4229; neighbours 4 O at 1.89–2.11 Å
Fe ×1 at 0.6914 0.6882 0.2309; neighbours 4 O at 1.81–1.96 Å
Fe ×1 at 0.2881 0.3803 0.7358; neighbours 4 O at 1.87–1.99 Å
O ×1 at 0.7507 0.8977 0.0949; neighbours 1 Fe at 1.81 Å, 5 Rb at 2.71–3.57 Å
O ×1 at 0.8734 0.3715 0.2717; neighbours 1 Fe at 1.96 Å, 1 Mg at 2.11 Å, 4 Rb at 2.76–2.91 Å
O ×1 at 0.4262 0.6414 0.2476; neighbours 1 Fe at 1.95 Å, 1 Mg at 2.05 Å, 5 Rb at 2.79–3.56 Å
O ×1 at 0.5226 0.2510 0.5797; neighbours 1 Mg at 1.89 Å, 1 Fe at 1.99 Å, 5 Rb at 2.86–3.37 Å
O ×1 at 0.6572 0.6976 0.4310; neighbours 1 Fe at 1.93 Å, 1 Mg at 2.00 Å, 4 Rb at 2.71–3.06 Å
O ×1 at 0.4239 0.4414 0.8544; neighbours 1 Fe at 1.89 Å, 6 Rb at 2.67–3.37 Å
O ×1 at 0.0681 0.6336 0.6483; neighbours 1 Fe at 1.87 Å, 5 Rb at 2.79–2.97 Å
O ×1 at 0.1863 0.1609 0.8366; neighbours 1 Fe at 1.90 Å, 6 Rb at 2.78–3.15 Å
Volume 395.8 Å³ per formula unit, formation energy -1.607 eV/atom

### Rb2MgFe4O7
Space group P1 (No. 1), 14 atoms in the conventional cell
Cell: a = 5.263 Å, b = 5.294 Å, c = 7.817 Å, α = 95.66 °, β = 96.44 °, γ = 116.69 °
Rb ×1 at 0.8323 0.4864 0.0421; neighbours 8 O at 2.83–3.67 Å
Rb ×1 at 0.4584 0.7941 0.9205; neighbours 8 O at 2.76–3.59 Å
Mg ×1 at 0.2197 0.2065 0.2120; neighbours 4 O at 1.87–1.99 Å
Fe ×1 at 0.8941 0.9000 0.4181; neighbours 5 O at 1.93–2.23 Å, 1 Fe at 2.41 Å
Fe ×1 at 0.0683 0.0749 0.7262; neighbours 4 O at 1.85–1.94 Å, 1 Fe at 2.41 Å
Fe ×1 at 0.6456 0.3075 0.5034; neighbours 6 O at 2.06–2.37 Å
Fe ×1 at 0.2985 0.6458 0.4857; neighbours 6 O at 1.98–2.12 Å
O ×1 at 0.5412 0.5527 0.3270; neighbours 1 Mg at 1.89 Å, 3 Fe at 1.93–2.17 Å, 2 Rb at 2.92–3.59 Å
O ×1 at 0.3685 0.3765 0.6453; neighbours 3 Fe at 1.90–2.11 Å, 2 Rb at 2.76–3.55 Å
O ×1 at 0.1202 0.1284 0.9678; neighbours 1 Fe at 1.85 Å, 1 Mg at 1.87 Å, 6 Rb at 2.96–3.30 Å
O ×1 at 0.2407 0.9073 0.3279; neighbours 1 Mg at 1.94 Å, 3 Fe at 2.01–2.37 Å, 2 Rb at 2.87–3.59 Å
O ×1 at 0.6815 0.9903 0.6212; neighbours 4 Fe at 1.94–2.17 Å, 1 Rb at 2.82 Å
O ×1 at 0.0373 0.7106 0.6274; neighbours 4 Fe at 1.93–2.23 Å, 2 Rb at 2.85–3.67 Å
O ×1 at 0.9434 0.2687 0.3421; neighbours 1 Mg at 1.99 Å, 3 Fe at 2.01–2.18 Å, 1 Rb at 2.83 Å
Volume 190.6 Å³ per formula unit, formation energy -1.708 eV/atom

### Rb4MgFe4O8
Space group P1 (No. 1), 17 atoms in the conventional cell
Cell: a = 5.699 Å, b = 5.735 Å, c = 8.633 Å, α = 91.19 °, β = 91.55 °, γ = 103.60 °
Rb ×1 at 0.0401 0.0050 0.3697; neighbours 7 O at 2.93–3.46 Å
Rb ×1 at 0.5628 0.4182 0.8924; neighbours 8 O at 2.81–3.67 Å
Rb ×1 at 0.9940 0.4863 0.1701; neighbours 7 O at 2.75–3.59 Å
Rb ×1 at 0.5621 0.9502 0.5727; neighbours 8 O at 2.85–3.59 Å
Mg ×1 at 0.2539 0.7778 0.8714; neighbours 4 O at 1.93–2.06 Å
Fe ×1 at 0.9555 0.0800 0.8726; neighbours 4 O at 1.98–2.17 Å
Fe ×1 at 0.5012 0.4578 0.3810; neighbours 4 O at 1.94–1.99 Å
Fe ×1 at 0.0004 0.5468 0.6242; neighbours 4 O at 1.82–2.00 Å
Fe ×1 at 0.4937 0.9479 0.1300; neighbours 4 O at 1.82–2.00 Å
O ×1 at 0.6120 0.9409 0.9144; neighbours 2 Fe at 1.98–2.00 Å, 1 Mg at 2.06 Å, 3 Rb at 2.83–2.96 Å
O ×1 at 0.5916 0.1777 0.2814; neighbours 2 Fe at 1.82–1.99 Å, 5 Rb at 2.76–3.67 Å
O ×1 at 0.0792 0.4285 0.8310; neighbours 2 Fe at 2.00 Å, 1 Mg at 2.03 Å, 3 Rb at 2.81–3.00 Å
O ×1 at 0.1968 0.5132 0.4649; neighbours 2 Fe at 1.83–1.99 Å, 4 Rb at 2.75–3.27 Å
O ×1 at 0.6784 0.4608 0.5762; neighbours 2 Fe at 1.82–1.94 Å, 3 Rb at 2.83–3.03 Å
O ×1 at 0.5158 0.6541 0.1989; neighbours 2 Fe at 1.83–1.94 Å, 5 Rb at 2.90–3.59 Å
O ×1 at 0.0829 0.8807 0.6998; neighbours 1 Mg at 1.93 Å, 2 Fe at 1.95–2.11 Å, 3 Rb at 2.91–3.25 Å
O ×1 at 0.1701 0.9512 0.0476; neighbours 1 Mg at 1.93 Å, 2 Fe at 1.96–2.17 Å, 4 Rb at 2.85–3.59 Å
Volume 274.0 Å³ per formula unit, formation energy -1.668 eV/atom

### RbMg6FeO8
Space group Pm (No. 6), 16 atoms in the conventional cell
Cell: a = 6.566 Å, b = 4.114 Å, c = 7.394 Å, β = 90.13 °
Rb ×1 at 0.8655 0.0000 0.4982; neighbours 5 O at 2.58–2.75 Å
Mg ×1 at 0.5961 0.5000 0.0006; neighbours 5 O at 1.99–2.08 Å
Mg ×1 at 0.4019 0.5000 0.5007; neighbours 5 O at 1.97–2.10 Å
Mg ×1 at 0.4164 0.0000 0.2350; neighbours 5 O at 1.99–2.18 Å
Mg ×1 at 0.4154 0.0000 0.7662; neighbours 5 O at 1.99–2.18 Å
Mg ×1 at 0.1126 0.5000 0.2341; neighbours 5 O at 1.96–2.17 Å
Mg ×1 at 0.1114 0.5000 0.7649; neighbours 5 O at 1.96–2.17 Å
Fe ×1 at 0.9263 0.0000 0.9995; neighbours 5 O at 1.86–2.06 Å
O ×1 at 0.1066 0.0000 0.1948; neighbours 1 Fe at 1.86 Å, 3 Mg at 2.05–2.08 Å, 1 Rb at 2.75 Å
O ×1 at 0.1049 0.0000 0.8039; neighbours 1 Fe at 1.86 Å, 3 Mg at 2.06–2.08 Å, 1 Rb at 2.75 Å
O ×1 at 0.4231 0.5000 0.2216; neighbours 5 Mg at 1.99–2.07 Å
O ×1 at 0.4215 0.5000 0.7798; neighbours 5 Mg at 1.99–2.07 Å
O ×1 at 0.6178 0.0000 0.0007; neighbours 1 Fe at 2.03 Å, 4 Mg at 2.06–2.18 Å
O ×1 at 0.4654 0.0000 0.5008; neighbours 4 Mg at 1.99–2.10 Å, 1 Rb at 2.63 Å
O ×1 at 0.9131 0.5000 0.9997; neighbours 2 Fe at 2.06 Å, 3 Mg at 2.08–2.17 Å
O ×1 at 0.1020 0.5000 0.4994; neighbours 3 Mg at 1.96 Å, 2 Rb at 2.58 Å
Volume 199.7 Å³ per formula unit, formation energy -2.584 eV/atom

# Relaxed crystal structure (±3 kJ/mol per atom)

Rb6MgFe2O6
Space group P1 (No. 1), 15 atoms in the conventional cell
Cell: a = 6.071 Å, b = 7.101 Å, c = 8.145 Å, α = 113.55 °, β = 93.03 °, γ = 94.14 °
Rb ×1 at 0.9099 0.5868 0.0966; neighbours 4 O at 2.82–3.01 Å
Rb ×1 at 0.9400 0.1237 0.6213; neighbours 4 O at 2.79–2.83 Å
Rb ×1 at 0.4430 0.8359 0.3174; neighbours 4 O at 2.73–2.88 Å
Rb ×1 at 0.4061 0.2817 0.8768; neighbours 5 O at 2.76–3.16 Å
Rb ×1 at 0.1896 0.4396 0.4228; neighbours 5 O at 2.76–3.43 Å
Rb ×1 at 0.7334 0.6864 0.6517; neighbours 5 O at 2.80–3.46 Å
Mg ×1 at 0.6264 0.1826 0.1637; neighbours 4 O at 1.92–2.05 Å
Fe ×1 at 0.0131 0.0487 0.0743; neighbours 3 O at 1.86–1.93 Å
Fe ×1 at 0.2579 0.7924 0.8295; neighbours 3 O at 1.84–1.96 Å
O ×1 at 0.1379 0.5287 0.7847; neighbours 1 Fe at 1.84 Å, 5 Rb at 2.76–3.09 Å
O ×1 at 0.5909 0.4703 0.2867; neighbours 1 Mg at 1.92 Å, 5 Rb at 2.73–3.16 Å
O ×1 at 0.3244 0.0129 0.0702; neighbours 2 Fe at 1.93–1.96 Å, 1 Mg at 2.05 Å, 3 Rb at 2.86–3.43 Å
O ×1 at 0.2728 0.8702 0.6379; neighbours 1 Fe at 1.86 Å, 6 Rb at 2.78–3.46 Å
O ×1 at 0.8405 0.0385 0.2585; neighbours 1 Fe at 1.90 Å, 1 Mg at 2.01 Å, 4 Rb at 2.79–3.19 Å
O ×1 at 0.8143 0.1480 0.9541; neighbours 1 Fe at 1.86 Å, 1 Mg at 2.05 Å, 4 Rb at 2.80–3.20 Å
Volume 319.8 Å³ per formula unit, formation energy -2234 kJ/mol